# Relaxed crystal structures (calculated, ±0.05 eV per atom)

Ce2Fe17
Space group P6_3/mmc (No. 194), 38 atoms in the conventional cell
Cell: a = 8.497 Å, c = 8.347 Å
Ce ×2 at 0.0000 0.0000 0.2500; neighbours 18 Fe at 3.00–3.29 Å, 5 Ce at 4.17–4.91 Å
Ce ×2 at 0.3333 0.6667 0.7500; neighbours 20 Fe at 2.98–3.22 Å, 3 Ce at 4.91 Å
Fe ×4 at 0.3333 0.6667 0.3927; neighbours 13 Fe at 2.38–2.76 Å, 1 Ce at 2.98 Å
Fe ×6 at 0.5000 0.5000 0.5000; neighbours 10 Fe at 2.46–2.61 Å, 2 Ce at 3.22 Å
Fe ×12 at 0.3298 0.3718 0.2500; neighbours 11 Fe at 2.44–3.52 Å, 2 Ce at 3.00–3.04 Å
Fe ×12 at 0.1662 0.8338 0.5144; neighbours 9 Fe at 2.46–2.66 Å, 3 Ce at 3.14–3.29 Å
Volume 260.9 Å³ per formula unit, formation energy 0.38 eV per formula unit

CeFe5Ga7
Space group Imm2 (No. 44), 26 atoms in the conventional cell
Cell: a = 5.050 Å, b = 8.723 Å, c = 8.683 Å
Ce ×2 at 0.5000 0.5000 0.4967; neighbours 10 Ga at 2.93–3.24 Å, 10 Fe at 3.25–3.35 Å, 2 Ce at 5.05 Å
Ga ×2 at 0.5000 0.5000 0.8447; neighbours 4 Fe at 2.65 Å, 5 Ga at 2.71–2.85 Å, 1 Ce at 3.02 Å
Ga ×2 at 0.5000 0.5000 0.1588; neighbours 6 Fe at 2.64–2.68 Å, 3 Ga at 2.73–2.92 Å, 1 Ce at 2.93 Å
Ga ×4 at 0.0000 0.3433 0.0088; neighbours 5 Fe at 2.58–2.69 Å, 4 Ga at 2.73–2.79 Å, 1 Ce at 3.00 Å
Ga ×2 at 0.0000 0.5000 0.7310; neighbours 4 Fe at 2.52 Å, 6 Ga at 2.71–2.77 Å, 2 Ce at 3.24 Å
Ga ×4 at 0.5000 0.7911 0.9938; neighbours 5 Fe at 2.49–2.72 Å, 5 Ga at 2.75–2.92 Å, 2 Ce at 3.11 Å
Fe ×8 at 0.7528 0.2502 0.7505; neighbours 7 Ga at 2.49–2.69 Å, 3 Fe at 2.50–2.55 Å, 2 Ce at 3.30–3.35 Å
Fe ×2 at 0.0000 0.5000 0.2615; neighbours 4 Fe at 2.53 Å, 6 Ga at 2.58–2.72 Å, 2 Ce at 3.25 Å
Volume 191.2 Å³ per formula unit, formation energy −4.06 eV per formula unit

CeFe2Ge2
Space group I4/mmm (No. 139), 10 atoms in the conventional cell
Cell: a = 4.078 Å, c = 10.110 Å
Ce ×2 at 0.5000 0.5000 0.5000; neighbours 10 Ge at 3.18–3.72 Å, 8 Fe at 3.25 Å, 4 Ce at 4.08 Å
Fe ×4 at 0.5000 0.0000 0.7500; neighbours 4 Ge at 2.36 Å, 4 Fe at 2.88 Å, 4 Ce at 3.25 Å
Ge ×4 at 0.0000 0.0000 0.6318; neighbours 4 Fe at 2.36 Å, 1 Ge at 2.66 Å, 5 Ce at 3.18–3.72 Å
Volume 84.1 Å³ per formula unit, formation energy −2.71 eV per formula unit

Ce2Fe17H3
Space group R-3m (No. 166), 66 atoms in the conventional cell
Cell: a = 8.618 Å, c = 12.406 Å
Ce ×6 at 0.6667 0.3333 0.9902; neighbours 3 H at 2.49 Å, 19 Fe at 3.06–3.31 Å
Fe ×9 at 0.1667 0.8333 0.8333; neighbours 10 Fe at 2.43–2.64 Å, 2 Ce at 3.31 Å
Fe ×18 at 0.6174 0.9507 0.6667; neighbours 1 H at 1.86 Å, 10 Fe at 2.43–2.73 Å, 2 Ce at 3.11 Å
Fe ×18 at 0.4984 0.5016 0.8441; neighbours 1 H at 1.93 Å, 9 Fe at 2.48–2.68 Å, 3 Ce at 3.10–3.26 Å
Fe ×6 at 0.6667 0.3333 0.2367; neighbours 13 Fe at 2.40–2.73 Å, 1 Ce at 3.06 Å
H ×9 at 0.8333 0.1667 0.6667; neighbours 4 Fe at 1.86–1.93 Å, 2 Ce at 2.49 Å
Volume 266.0 Å³ per formula unit, formation energy −0.59 eV per formula unit

KCeFeMoO6
Space group Pc (No. 7), 20 atoms in the conventional cell
Cell: a = 5.946 Å, b = 6.136 Å, c = 8.903 Å, β = 116.94 °
K ×2 at 0.6768 0.2805 0.2323; neighbours 8 O at 2.55–3.42 Å
Ce ×2 at 0.2500 0.3502 0.7747; neighbours 7 O at 2.37–2.71 Å
Fe ×2 at 0.5337 0.1716 0.5113; neighbours 4 O at 1.87–2.12 Å
Mo ×2 at 0.9572 0.1372 0.9935; neighbours 5 O at 1.76–1.97 Å
O ×2 at 0.5921 0.8979 0.3966; neighbours 1 Mo at 1.95 Å, 1 Fe at 2.07 Å, 1 Ce at 2.37 Å, 2 K at 2.93–3.00 Å
O ×2 at 0.8876 0.6574 0.3364; neighbours 1 Mo at 1.79 Å, 1 Ce at 2.45 Å, 1 K at 2.59 Å
O ×2 at 0.9088 0.8447 0.0648; neighbours 1 Mo at 1.97 Å, 1 Fe at 2.06 Å, 1 Ce at 2.37 Å, 1 K at 2.75 Å
O ×2 at 0.3874 0.5662 0.0287; neighbours 1 Fe at 1.87 Å, 2 Ce at 2.42–2.71 Å, 1 K at 2.55 Å
O ×2 at 0.2344 0.9590 0.4792; neighbours 1 Mo at 1.81 Å, 1 Fe at 2.12 Å, 1 Ce at 2.66 Å, 1 K at 2.96 Å
O ×2 at 0.0727 0.7154 0.6833; neighbours 1 Mo at 1.76 Å, 1 Ce at 2.45 Å, 2 K at 2.58–3.42 Å
Volume 144.8 Å³ per formula unit, formation energy −22.75 eV per formula unit

KCe2FeO5
Space group Pna2_1 (No. 33), 36 atoms in the conventional cell
Cell: a = 10.836 Å, b = 9.013 Å, c = 5.871 Å
K ×4 at 0.8626 0.9968 0.7435; neighbours 9 O at 2.63–3.41 Å
Ce ×4 at 0.6341 0.7148 0.7280; neighbours 5 O at 2.09–2.31 Å
Ce ×4 at 0.3762 0.0081 0.7466; neighbours 6 O at 2.34–2.67 Å
Fe ×4 at 0.6201 0.2525 0.7526; neighbours 4 O at 1.93–2.04 Å
O ×4 at 0.5488 0.7675 0.3945; neighbours 1 Fe at 2.02 Å, 2 Ce at 2.22–2.35 Å, 1 K at 2.77 Å
O ×4 at 0.5701 0.9249 0.8736; neighbours 3 Ce at 2.19–2.35 Å, 1 K at 3.32 Å
O ×4 at 0.3008 0.7816 0.5507; neighbours 1 Fe at 1.97 Å, 2 Ce at 2.09–2.48 Å, 2 K at 2.83–3.22 Å
O ×4 at 0.7805 0.6741 0.0067; neighbours 1 Fe at 1.93 Å, 2 Ce at 2.31–2.47 Å, 2 K at 2.63–3.41 Å
O ×4 at 0.1306 0.0229 0.7116; neighbours 1 Fe at 2.04 Å, 2 Ce at 2.15–2.67 Å, 3 K at 2.76–3.13 Å
Volume 143.4 Å³ per formula unit, formation energy −24.13 eV per formula unit


# Relaxed crystal structures (±1.2 kcal/mol per atom)

KCe2FeO6
Space group P2_1/c (No. 14), 40 atoms in the conventional cell
Cell: a = 5.575 Å, b = 12.022 Å, c = 9.738 Å, β = 124.15 °
K ×4 at 0.2733 0.6266 0.4836; neighbours 11 O at 2.73–3.44 Å
Ce ×4 at 0.0062 0.8690 0.2280; neighbours 6 O at 2.10–2.31 Å
Ce ×4 at 0.2387 0.0992 0.5043; neighbours 8 O at 2.23–3.11 Å
Fe ×4 at 0.5102 0.8646 0.7382; neighbours 6 O at 1.94–2.19 Å
O ×4 at 0.3507 0.0029 0.3366; neighbours 1 Fe at 2.07 Å, 3 Ce at 2.26–2.35 Å, 1 K at 3.44 Å
O ×4 at 0.2067 0.9927 0.7116; neighbours 1 Fe at 2.19 Å, 3 Ce at 2.30–2.48 Å, 2 K at 2.85–3.19 Å
O ×4 at 0.1436 0.8438 0.4981; neighbours 1 Fe at 2.08 Å, 3 Ce at 2.23–3.11 Å, 1 K at 2.73 Å
O ×4 at 0.2332 0.2119 0.3202; neighbours 1 Fe at 2.03 Å, 2 Ce at 2.21–2.23 Å, 2 K at 2.90–3.01 Å
O ×4 at 0.4188 0.7174 0.7989; neighbours 1 Fe at 2.02 Å, 2 Ce at 2.25–2.29 Å, 2 K at 2.91–3.01 Å
O ×4 at 0.2269 0.3985 0.5282; neighbours 1 Fe at 1.94 Å, 1 Ce at 2.10 Å, 3 K at 2.74–2.87 Å
Volume 135.0 Å³ per formula unit, formation energy -653 kcal/mol

Mg2CeFe
Space group Fm-3m (No. 225), 16 atoms in the conventional cell
Cell: a = 7.065 Å
Ce ×4 at 0.0000 0.0000 0.0000; neighbours 8 Mg at 3.06 Å, 6 Fe at 3.53 Å, 12 Ce at 5.00 Å
Mg ×8 at 0.7500 0.7500 0.7500; neighbours 4 Fe at 3.06 Å, 4 Ce at 3.06 Å
Fe ×4 at 0.0000 0.0000 0.5000; neighbours 8 Mg at 3.06 Å, 6 Ce at 3.53 Å
Volume 88.2 Å³ per formula unit, formation energy 20 kcal/mol

Mg6CeFe
Space group Pm (No. 6), 8 atoms in the conventional cell
Cell: a = 6.369 Å, b = 4.865 Å, c = 6.442 Å, β = 111.67 °
Ce ×1 at 0.6450 0.5000 0.8966; neighbours 12 Mg at 3.10–3.92 Å, 2 Fe at 3.10 Å, 2 Ce at 4.87 Å
Mg ×1 at 0.8380 0.0000 0.6759; neighbours 6 Mg at 2.96–3.25 Å, 2 Fe at 3.20–3.26 Å, 2 Ce at 3.28 Å
Mg ×1 at 0.3034 0.0000 0.5969; neighbours 8 Mg at 2.99–3.27 Å, 1 Fe at 3.00 Å, 2 Ce at 3.36 Å
Mg ×1 at 0.3775 0.0000 0.1263; neighbours 2 Fe at 3.02–3.40 Å, 8 Mg at 3.21–3.27 Å, 2 Ce at 3.59 Å
Mg ×1 at 0.6905 0.5000 0.3922; neighbours 7 Mg at 2.98–3.28 Å, 2 Ce at 3.10–3.37 Å, 2 Fe at 3.16 Å
Mg ×1 at 0.1510 0.5000 0.3103; neighbours 2 Fe at 2.94 Å, 8 Mg at 2.99–3.28 Å, 2 Ce at 3.34–3.92 Å
Mg ×1 at 0.1215 0.5000 0.8086; neighbours 9 Mg at 2.96–3.28 Å, 2 Ce at 3.17–3.29 Å
Fe ×1 at 0.8731 0.0000 0.1931; neighbours 9 Mg at 2.94–3.40 Å, 2 Ce at 3.10 Å
Volume 185.5 Å³ per formula unit, formation energy 28 kcal/mol

Mg14CeFe
Space group Amm2 (No. 38), 32 atoms in the conventional cell
Cell: a = 10.298 Å, b = 6.168 Å, c = 11.508 Å
Ce ×2 at 0.5000 0.0000 0.6853; neighbours 2 Fe at 3.10 Å, 14 Mg at 3.20–4.12 Å
Mg ×2 at 0.0000 0.5000 0.6696; neighbours 12 Mg at 3.08–3.33 Å
Mg ×2 at 0.0000 0.0000 0.6665; neighbours 12 Mg at 3.08–3.30 Å
Mg ×4 at 0.5000 0.7424 0.4358; neighbours 1 Fe at 2.94 Å, 8 Mg at 2.99–3.31 Å, 2 Ce at 3.25–3.28 Å
Mg ×4 at 0.0000 0.7548 0.4184; neighbours 12 Mg at 3.02–3.45 Å
Mg ×8 at 0.2497 0.7475 0.5786; neighbours 10 Mg at 3.05–3.41 Å, 1 Fe at 3.13 Å, 1 Ce at 3.25 Å
Mg ×4 at 0.2783 0.0000 0.3163; neighbours 1 Fe at 2.93 Å, 11 Mg at 3.10–3.45 Å, 2 Ce at 4.12 Å
Mg ×4 at 0.2369 0.5000 0.3336; neighbours 11 Mg at 3.06–3.32 Å, 1 Ce at 3.20 Å
Fe ×2 at 0.5000 0.5000 0.6561; neighbours 8 Mg at 2.93–3.13 Å, 2 Ce at 3.10 Å
Volume 365.5 Å³ per formula unit, formation energy 29 kcal/mol